# Crystal structure (computed, from a machine-learned potential, ±0.05 eV per atom)

MgSmAu
Space group P-62m (No. 189), 9 atoms in the conventional cell
Cell: a = 7.580 Å, c = 4.149 Å
Sm ×3 at 0.5869 0.0000 0.0000; neighbours 5 Au at 3.09–3.13 Å, 6 Mg at 3.33–3.43 Å, 6 Sm at 3.96–4.15 Å
Mg ×3 at 0.2439 0.0000 0.5000; neighbours 4 Au at 2.78–2.93 Å, 2 Mg at 3.20 Å, 6 Sm at 3.33–3.43 Å
Au ×2 at 0.3333 0.6667 0.5000; neighbours 3 Mg at 2.93 Å, 6 Sm at 3.09 Å
Au ×1 at 0.0000 0.0000 0.0000; neighbours 6 Mg at 2.78 Å, 3 Sm at 3.13 Å
Volume 68.8 Å³ per formula unit, formation energy -1.96 eV per formula unit